# Relaxed crystal structures (computed, machine-learned potential, ±5 kJ/mol per atom)

### NiFeNbO4F2
Space group Pm (No. 6), 18 atoms in the conventional cell
Cell: a = 8.226 Å, b = 3.106 Å, c = 9.123 Å, β = 101.99 °
Nb ×1 at 0.3128 0.5000 0.1152
Nb ×1 at 0.9977 0.5000 0.5902
Fe ×1 at 0.6891 0.0000 0.2938
Fe ×1 at 0.3282 0.0000 0.7319
Ni ×1 at 0.9539 0.0000 0.8794
Ni ×1 at 0.6375 0.5000 0.8116
O ×1 at 0.4846 0.0000 0.1535
O ×1 at 0.1700 0.0000 0.0262
O ×1 at 0.0943 0.0000 0.7334
O ×1 at 0.9005 0.0000 0.4683
O ×1 at 0.4031 0.5000 0.8546
O ×1 at 0.2149 0.5000 0.5738
O ×1 at 0.2616 0.5000 0.2851
O ×1 at 0.8574 0.5000 0.7495
F ×1 at 0.7363 0.0000 0.9453
F ×1 at 0.5454 0.0000 0.6722
F ×1 at 0.6255 0.5000 0.4049
F ×1 at 0.7875 0.5000 0.2109
Volume 114.0 Å³ per formula unit, formation energy -1856 kJ/mol

---

### Mg4AlSi3
Space group P4/ncc (No. 130), 32 atoms in the conventional cell, origin choice 2
Cell: a = 6.556 Å, c = 13.639 Å
Mg ×16 at 0.5629 0.4048 0.0981
Al ×4 at 0.7500 0.7500 0.2150
Si ×4 at 0.7500 0.7500 0.0160
Si ×8 at 0.3802 0.6198 0.2500
Volume 146.5 Å³ per formula unit, formation energy -41 kJ/mol

---

### LiFePO4
Space group Pnma (No. 62), 28 atoms in the conventional cell
Cell: a = 9.282 Å, b = 6.197 Å, c = 4.908 Å
Li ×4 at 0.0000 0.5000 0.0000
Fe ×4 at 0.8555 0.2500 0.4737
P ×4 at 0.8173 0.7500 0.4646
O ×4 at 0.8415 0.7500 0.7738
O ×8 at 0.8893 0.5509 0.3372
O ×4 at 0.8455 0.2500 0.8932
Volume 70.6 Å³ per formula unit, formation energy -1562 kJ/mol

---

### Pb2TeSe
Space group R-3m (No. 166), 12 atoms in the conventional cell
Cell: a = 4.425 Å, c = 21.652 Å
Te ×3 at 0.0000 0.0000 0.5000
Pb ×6 at 0.3333 0.6667 0.4113
Se ×3 at 0.3333 0.6667 0.6667
Volume 122.4 Å³ per formula unit, formation energy -163 kJ/mol


# Relaxed crystal structures (±4 kJ/mol per atom)

TlNbB2O6
Space group Pna2_1 (No. 33), 40 atoms in the conventional cell
Cell: a = 7.775 Å, b = 7.366 Å, c = 9.379 Å
Nb ×4 at 0.3434 0.7383 0.8662
Tl ×4 at 0.5042 0.7625 0.2538
B ×4 at 0.7126 0.9214 0.5789
B ×4 at 0.7656 0.5918 0.5763
O ×4 at 0.3574 0.9396 0.0025
O ×4 at 0.9329 0.1883 0.3651
O ×4 at 0.8501 0.5892 0.7024
O ×4 at 0.7165 0.7530 0.5108
O ×4 at 0.2701 0.5561 0.7141
O ×4 at 0.7741 0.9348 0.0101
Volume 134.3 Å³ per formula unit, formation energy −2403 kJ/mol

---

Rb2USe2O12
Space group Pna2_1 (No. 33), 68 atoms in the conventional cell
Cell: a = 13.527 Å, b = 11.625 Å, c = 7.663 Å
Rb ×4 at 0.0261 0.3934 0.2473
Rb ×4 at 0.4390 0.3432 0.7806
U ×4 at 0.2555 0.5997 0.0753
Se ×4 at 0.1649 0.3897 0.7500
Se ×4 at 0.3127 0.3268 0.2753
O ×4 at 0.1236 0.6159 0.0859
O ×4 at 0.3871 0.5820 0.0754
O ×4 at 0.3792 0.2716 0.1215
O ×4 at 0.1294 0.4396 0.5639
O ×4 at 0.2313 0.2701 0.7290
O ×4 at 0.2466 0.4798 0.8359
O ×4 at 0.2337 0.4219 0.1938
O ×4 at 0.2766 0.5926 0.4337
O ×4 at 0.2356 0.2283 0.3529
O ×4 at 0.0729 0.3659 0.8804
O ×4 at 0.3774 0.3859 0.4284
O ×4 at 0.4500 0.6173 0.7448
Volume 301.3 Å³ per formula unit, formation energy −2216 kJ/mol

---

SrMgSnP2O8
Space group P-1 (No. 2), 26 atoms in the conventional cell
Cell: a = 5.350 Å, b = 8.296 Å, c = 9.466 Å, α = 110.34 °, β = 106.34 °, γ = 92.89 °
Sr ×2 at 0.1107 0.2606 0.0070
Mg ×2 at 0.3789 0.6952 0.3851
Sn ×2 at 0.9844 0.1617 0.3779
P ×2 at 0.1857 0.5178 0.7472
P ×2 at 0.5512 0.0185 0.7642
O ×2 at 0.8347 0.5107 0.1068
O ×2 at 0.4496 0.4922 0.7160
O ×2 at 0.8562 0.2905 0.2247
O ×2 at 0.3102 0.8271 0.2524
O ×2 at 0.5889 0.1324 0.4020
O ×2 at 0.2397 0.0437 0.1323
O ×2 at 0.9530 0.3990 0.6003
O ×2 at 0.3102 0.0644 0.8194
Volume 186.4 Å³ per formula unit, formation energy −3453 kJ/mol

---

Cs4GeTe6
Space group P2_1/c (No. 14), 44 atoms in the conventional cell
Cell: a = 7.778 Å, b = 13.871 Å, c = 17.790 Å, β = 103.83 °
Cs ×4 at 0.6539 0.9413 0.2004
Cs ×4 at 0.1886 0.6049 0.4973
Cs ×4 at 0.4154 0.9127 0.4035
Cs ×4 at 0.9809 0.6776 0.1276
Ge ×4 at 0.7417 0.6459 0.3461
Te ×4 at 0.1438 0.9899 0.1987
Te ×4 at 0.6631 0.6582 0.4767
Te ×4 at 0.4396 0.7031 0.2597
Te ×4 at 0.9806 0.7733 0.3319
Te ×4 at 0.4887 0.7010 0.1120
Te ×4 at 0.9201 0.9255 0.4218
Volume 465.9 Å³ per formula unit, formation energy −913 kJ/mol